Relaxed crystal structures (calculated, ±0.07 eV/atom)

### RhAsTe
Space group P2_13 (No. 198), 12 atoms in the conventional cell
Cell: a = 6.141 Å
Te ×4 at 0.3777 0.6223 0.1223
As ×4 at 0.6225 0.3775 0.8775
Rh ×4 at 0.0110 0.9890 0.4890
Volume 57.9 Å³ per formula unit, formation energy -0.588 eV/atom
Same arrangement of atoms: RhAsSe, PtBiSb, PtAsS, IrSbSe

### TiRhAs
Space group F-43m (No. 216), 12 atoms in the conventional cell
Cell: a = 5.901 Å
Ti ×4 at 0.2500 0.2500 0.2500
As ×4 at 0.5000 0.5000 0.5000
Rh ×4 at 0.0000 0.5000 0.5000
Volume 51.4 Å³ per formula unit, formation energy -0.397 eV/atom
Same arrangement of atoms: BaSrSn, MoRhBi, CaZnSi, MnCoTe

### TiRhAs
Space group Pnma (No. 62), 12 atoms in the conventional cell
Cell: a = 6.338 Å, b = 3.800 Å, c = 7.369 Å
Ti ×4 at 0.5315 0.2500 0.6814
As ×4 at 0.7504 0.7500 0.8776
Rh ×4 at 0.6435 0.2500 0.0634
Volume 44.4 Å³ per formula unit, formation energy -0.973 eV/atom

### ZrRhAs
Space group F-43m (No. 216), 12 atoms in the conventional cell
Cell: a = 6.202 Å
Zr ×4 at 0.2500 0.2500 0.2500
As ×4 at 0.0000 0.5000 0.0000
Rh ×4 at 0.5000 0.5000 0.0000
Volume 59.6 Å³ per formula unit, formation energy -0.343 eV/atom
Same arrangement of atoms: NiBBi, CaAuBi, TiRhAs, IrCuTl

### SrRu2As2
Space group I4/mmm (No. 139), 10 atoms in the conventional cell
Cell: a = 4.165 Å, c = 11.026 Å
Sr ×2 at 0.5000 0.5000 0.5000
As ×4 at 0.0000 0.0000 0.6389
Ru ×4 at 0.0000 0.5000 0.7500
Volume 95.7 Å³ per formula unit, formation energy -0.705 eV/atom
Same arrangement of atoms: SrRu2P2

### RuAsTe
Space group P2_1/c (No. 14), 12 atoms in the conventional cell
Cell: a = 6.331 Å, b = 6.283 Å, c = 6.382 Å, β = 113.60 °
Te ×4 at 0.1567 0.3756 0.3662
As ×4 at 0.3522 0.6441 0.1708
Ru ×4 at 0.2840 0.9919 0.2946
Volume 58.2 Å³ per formula unit, formation energy -0.493 eV/atom

### U4Ru7As6
Space group Im-3m (No. 229), 34 atoms in the conventional cell
Cell: a = 8.292 Å
U ×8 at 0.2500 0.2500 0.7500
As ×12 at 0.0000 0.3120 0.0000
Ru ×12 at 0.0000 0.2500 0.5000
Ru ×2 at 0.0000 0.0000 0.0000
Volume 285.1 Å³ per formula unit, formation energy -0.728 eV/atom
Same arrangement of atoms: Lu4Ru7Ge6, Tm4Os7Ge6, Tm4Ir7Ge6, Sc4Ru7Ge6

### VRuAs
Space group F-43m (No. 216), 12 atoms in the conventional cell
Cell: a = 5.726 Å
V ×4 at 0.2500 0.2500 0.7500
As ×4 at 0.0000 0.0000 0.5000
Ru ×4 at 0.0000 0.0000 0.0000
Volume 46.9 Å³ per formula unit, formation energy -0.046 eV/atom
Same arrangement of atoms: MgAgSb, TiNiGe, MgCuSb, MnIrSn